Crystal structure (calculated, from a machine-learned potential, ±0.03 eV per atom)

### Li4Ni3Sn3Sb2O16
Space group Cm (No. 8), 56 atoms in the conventional cell
Cell: a = 10.451 Å, b = 6.043 Å, c = 9.550 Å, β = 90.16 °
Li ×2 at 0.6594 0.0000 0.8930; neighbours 4 O at 1.86–2.01 Å
Li ×2 at 0.9046 0.0000 0.9565; neighbours 5 O at 1.79–2.41 Å
Li ×2 at 0.9915 0.0000 0.4971; neighbours 4 O at 1.81–2.04 Å
Li ×2 at 0.3334 0.0000 0.4112; neighbours 4 O at 1.88–2.07 Å
Ni ×2 at 0.8335 0.0000 0.2193; neighbours 6 O at 1.99–2.13 Å
Ni ×4 at 0.4197 0.7575 0.7115; neighbours 6 O at 1.99–2.16 Å
Sn ×4 at 0.5899 0.7518 0.2085; neighbours 6 O at 2.00–2.11 Å
Sn ×2 at 0.1727 0.0000 0.7170; neighbours 6 O at 1.95–2.14 Å
Sb ×2 at 0.6748 0.0000 0.4934; neighbours 6 O at 1.92–2.14 Å
Sb ×2 at 0.3460 0.0000 0.9830; neighbours 6 O at 1.94–2.05 Å
O ×4 at 0.5884 0.7537 0.5906; neighbours 1 Sb at 1.97 Å, 1 Li at 2.04 Å, 1 Ni at 2.11 Å, 1 Sn at 2.14 Å
O ×2 at 0.5219 0.0000 0.3442; neighbours 1 Li at 2.07 Å, 2 Sn at 2.11 Å, 1 Sb at 2.14 Å
O ×2 at 0.6709 0.0000 0.0993; neighbours 1 Li at 1.97 Å, 2 Sn at 2.01 Å, 1 Ni at 2.05 Å
O ×2 at 0.0058 0.0000 0.3082; neighbours 1 Li at 1.81 Å, 1 Ni at 1.99 Å, 2 Sn at 2.00 Å
O ×2 at 0.0045 0.0000 0.8051; neighbours 1 Li at 1.79 Å, 1 Sn at 1.95 Å, 2 Ni at 2.00 Å
O ×4 at 0.7408 0.7794 0.3477; neighbours 1 Li at 2.04 Å, 1 Sb at 2.05 Å, 1 Ni at 2.06 Å, 1 Sn at 2.07 Å
O ×2 at 0.1845 0.0000 0.1040; neighbours 1 Sb at 2.05 Å, 2 Sn at 2.07 Å
O ×2 at 0.8341 0.0000 0.5935; neighbours 1 Li at 1.89 Å, 1 Sb at 1.92 Å, 2 Ni at 2.12 Å
O ×4 at 0.2634 0.7750 0.8585; neighbours 1 Sb at 2.00 Å, 2 Li at 2.01–2.41 Å, 1 Sn at 2.14 Å, 1 Ni at 2.16 Å
O ×2 at 0.3318 0.0000 0.6079; neighbours 1 Li at 1.88 Å, 1 Sn at 1.97 Å, 2 Ni at 1.99 Å
O ×4 at 0.4205 0.7516 0.0959; neighbours 1 Sb at 2.00 Å, 1 Li at 2.03 Å, 1 Sn at 2.07 Å, 1 Ni at 2.13 Å
O ×2 at 0.4855 0.0000 0.8498; neighbours 1 Li at 1.86 Å, 1 Sb at 1.94 Å, 2 Ni at 2.09 Å
Volume 301.5 Å³ per formula unit, formation energy -51.71 eV per formula unit